Crystal structures of Mg6YCO8 (computed, ±2 kcal/mol)

A) P1, 179.3 Å³ per formula unit, relative energy 33.4 kcal/mol; a = 4.091 Å, b = 4.099 Å, c = 10.693 Å, α = 90.6 °, β = 91.0 °, γ = 90.8 °
   Y: 6 O at 2.16–2.76 Å
   Mg: 4 to 6 O at 1.98–2.34 Å
   C: 2 O at 1.42–1.45 Å
   O: 3 to 6 Mg at 1.98–2.34 Å, 0 to 2 Y at 2.16–2.76 Å, 0 to 1 C at 1.42–1.45 Å
B) P1, 167.2 Å³ per formula unit, relative energy 0.0 kcal/mol; a = 4.058 Å, b = 4.115 Å, c = 10.021 Å, α = 87.9 °, β = 89.4 °, γ = 89.7 °
   Y: 6 O at 2.25–2.87 Å, 1 C at 2.43 Å
   Mg: 5 to 6 O at 2.03–2.39 Å
   C: 2 O at 1.37–1.44 Å, 1 Y at 2.43 Å
   O: 1 to 6 Mg at 2.03–2.39 Å, 0 to 2 Y at 2.25–2.87 Å, 0 to 1 C at 1.37–1.44 Å

* * *

Crystal structures of Y2Fe17C (±13 kJ/mol)

1) C2/m, 261.8 Å³ per formula unit, energy above the lowest 1.2 kJ/mol; a = 9.623 Å, b = 8.597 Å, c = 6.410 Å, β = 99.0 °
   Y: 1 C at 2.49 Å, 19 Fe at 3.01–3.30 Å, 1 Y at 3.92 Å
   Fe: 0 to 1 C at 1.86–1.92 Å, 9 to 13 Fe at 2.39–2.76 Å, 1 to 3 Y at 3.01–3.30 Å
   C: 4 Fe at 1.86–1.92 Å, 2 Y at 2.49 Å
2) Amm2, 261.9 Å³ per formula unit, energy above the lowest 0.0 kJ/mol; a = 8.263 Å, b = 8.536 Å, c = 14.852 Å
   Y: 0 to 2 C at 2.47–2.50 Å, 18 to 20 Fe at 2.94–3.38 Å, 0 to 2 Y at 4.13 Å
   Fe: 0 to 1 C at 1.86–1.92 Å, 9 to 13 Fe at 2.36–2.77 Å, 1 to 3 Y at 2.94–3.38 Å
   C: 4 Fe at 1.86–1.92 Å, 2 Y at 2.47–2.50 Å

* * *

Relaxed crystal structure (±0.03 eV per atom)

### Y2SiCO7
Space group P-1 (No. 2), 22 atoms in the conventional cell
Cell: a = 6.435 Å, b = 6.547 Å, c = 6.625 Å, α = 95.69 °, β = 116.34 °, γ = 92.54 °
Y ×2 at 0.2562 0.6688 0.1890
Y ×2 at 0.2508 0.9141 0.7023
Si ×2 at 0.2635 0.1582 0.2411
C ×2 at 0.8053 0.5893 0.2668
O ×2 at 0.1142 0.0315 0.3403
O ×2 at 0.3436 0.2835 0.7490
O ×2 at 0.2659 0.5971 0.8358
O ×2 at 0.0230 0.6462 0.3788
O ×2 at 0.4793 0.7508 0.5627
O ×2 at 0.6671 0.0163 0.9118
O ×2 at 0.1264 0.3321 0.0923
Volume 123.8 Å³ per formula unit, formation energy -35.67 eV per formula unit

* * *

Crystal structures of Mg14YCO16 (±5 kcal/mol)

a) Amm2, 322.9 Å³ per formula unit, energy above the lowest 0.0 kcal/mol; a = 4.194 Å, b = 12.328 Å, c = 12.489 Å
   Y: 6 O at 2.10–2.25 Å
   Mg: 5 to 6 O at 1.95–2.38 Å
   C: 1 O at 1.20 Å
   O: 2 to 6 Mg at 1.95–2.38 Å, 0 to 2 Y at 2.10–2.25 Å, 0 to 1 C at 1.20 Å

b) Pm, 312.8 Å³ per formula unit, energy above the lowest 26.6 kcal/mol; a = 4.182 Å, b = 8.795 Å, c = 8.506 Å, β = 90.5 °
   Y: 6 O at 2.09–2.27 Å
   Mg: 5 to 6 O at 1.91–2.45 Å
   C: 2 O at 1.41–1.52 Å
   O: 3 to 6 Mg at 1.91–2.45 Å, 0 to 2 Y at 2.09–2.27 Å, 0 to 1 C at 1.41–1.52 Å